Crystal structure (calculated, ±5 kJ/mol per atom)

### YBN2
Space group P1 (No. 1), 4 atoms in the conventional cell
Cell: a = 3.233 Å, b = 3.461 Å, c = 5.026 Å, α = 102.11 °, β = 95.26 °, γ = 90.39 °
Y ×1 at 0.0033 0.9671 0.9322; neighbours 6 N at 2.25–2.55 Å
B ×1 at 0.5085 0.6657 0.3639; neighbours 2 N at 1.31–1.36 Å
N ×1 at 0.4525 0.8624 0.6099; neighbours 1 B at 1.31 Å, 2 Y at 2.25–2.27 Å
N ×1 at 0.5358 0.5047 0.0941; neighbours 1 B at 1.36 Å, 4 Y at 2.46–2.55 Å
Volume 54.7 Å³ per formula unit, formation energy -481 kJ/mol